Crystal structures (calculated, from a machine-learned potential, ±0.05 eV/atom)

Sm2RhGe2
Space group C2/m (No. 12), 20 atoms in the conventional cell
Cell: a = 10.616 Å, b = 4.309 Å, c = 10.387 Å, β = 117.53 °
Sm ×4 at 0.9929 0.0000 0.1703; neighbours 7 Ge at 3.01–3.31 Å, 4 Rh at 3.07–3.24 Å, 7 Sm at 3.57–4.31 Å
Sm ×4 at 0.3107 0.5000 0.3852; neighbours 6 Ge at 3.02–3.12 Å, 2 Rh at 3.12 Å, 9 Sm at 3.57–4.31 Å
Ge ×4 at 0.1463 0.5000 0.0579; neighbours 3 Rh at 2.49–2.69 Å, 1 Ge at 2.76 Å, 6 Sm at 3.02–3.31 Å
Ge ×4 at 0.0164 0.5000 0.3829; neighbours 1 Rh at 2.58 Å, 1 Ge at 2.61 Å, 7 Sm at 3.01–3.12 Å
Rh ×4 at 0.7265 0.0000 0.8473; neighbours 4 Ge at 2.49–2.69 Å, 6 Sm at 3.07–3.24 Å
Volume 105.3 Å³ per formula unit, formation energy −0.986 eV/atom

SbSeO5
Space group P2_1 (No. 4), 28 atoms in the conventional cell
Cell: a = 4.939 Å, b = 8.005 Å, c = 10.643 Å, β = 93.16 °
Sb ×2 at 0.9097 0.6610 0.3587; neighbours 3 O at 1.98–2.06 Å
Sb ×2 at 0.3906 0.8193 0.1500; neighbours 6 O at 1.87–2.06 Å
Se ×2 at 0.6076 0.0457 0.3873; neighbours 4 O at 1.60–1.72 Å
Se ×2 at 0.1144 0.4670 0.0435; neighbours 4 O at 1.59–1.67 Å
O ×2 at 0.2098 0.7090 0.5924; neighbours 1 Se at 1.60 Å
O ×2 at 0.2317 0.3737 0.5586; neighbours 1 Se at 1.68 Å, 1 Sb at 2.06 Å
O ×2 at 0.6818 0.5467 0.5517; neighbours 1 Se at 1.60 Å
O ×2 at 0.5610 0.0192 0.2274; neighbours 1 Se at 1.72 Å, 1 Sb at 1.97 Å
O ×2 at 0.0740 0.8169 0.2394; neighbours 2 Sb at 1.87–1.99 Å
O ×2 at 0.5808 0.6512 0.2433; neighbours 2 Sb at 1.89–1.98 Å
O ×2 at 0.0864 0.4253 0.1881; neighbours 1 Se at 1.59 Å
O ×2 at 0.1897 0.9833 0.0316; neighbours 1 Se at 1.67 Å, 1 Sb at 2.04 Å
O ×2 at 0.7526 0.1535 0.9844; neighbours 1 Se at 1.66 Å, 1 Sb at 2.05 Å
O ×2 at 0.6910 0.8282 0.0230; neighbours 1 Se at 1.65 Å, 1 Sb at 2.06 Å
Volume 105.0 Å³ per formula unit, formation energy −0.984 eV/atom

Pb2MnN2
Space group C2/m (No. 12), 10 atoms in the conventional cell
Cell: a = 5.427 Å, b = 3.135 Å, c = 9.946 Å, β = 98.97 °
Mn ×2 at 0.0000 0.5000 0.5000; neighbours 6 N at 2.04 Å
Pb ×4 at 0.2403 0.5000 0.1788; neighbours 1 N at 2.21 Å
N ×4 at 0.6942 0.5000 0.5965; neighbours 3 Mn at 2.04 Å, 1 Pb at 2.21 Å
Volume 83.6 Å³ per formula unit, formation energy 0.268 eV/atom

MgMo3WTe2Se4S2
Space group Cm (No. 8), 26 atoms in the conventional cell
Cell: a = 5.708 Å, b = 3.296 Å, c = 28.890 Å, β = 93.75 °
Mg ×2 at 0.4879 0.0000 0.8679; neighbours 1 Se at 2.91 Å, 1 Te at 3.09 Å
Te ×2 at 0.5222 0.0000 0.9749; neighbours 3 Mo at 2.68 Å, 1 Mg at 3.09 Å, 6 Te at 3.30 Å
Te ×2 at 0.5655 0.0000 0.1060; neighbours 3 Mo at 2.68 Å, 6 Te at 3.30 Å
Mo ×2 at 0.2105 0.0000 0.0402; neighbours 6 Te at 2.68 Å, 6 Mo at 3.30 Å
Mo ×2 at 0.3643 0.0000 0.4849; neighbours 6 Se at 2.52 Å
Mo ×2 at 0.1205 0.5000 0.2690; neighbours 6 S at 2.43 Å
W ×2 at 0.2709 0.5000 0.7089; neighbours 6 Se at 2.53 Å
Se ×2 at 0.4567 0.0000 0.7668; neighbours 3 W at 2.53 Å, 1 Mg at 2.91 Å
Se ×2 at 0.1786 0.5000 0.4274; neighbours 3 Mo at 2.52 Å
Se ×2 at 0.2167 0.5000 0.5424; neighbours 3 Mo at 2.52 Å
Se ×2 at 0.4184 0.0000 0.6511; neighbours 3 W at 2.53 Å
S ×2 at 0.3047 0.0000 0.3216; neighbours 3 Mo at 2.43 Å
S ×2 at 0.2698 0.0000 0.2164; neighbours 3 Mo at 2.43 Å
Volume 271.1 Å³ per formula unit, formation energy −0.566 eV/atom

Lu2P4O13
Space group P2_1/c (No. 14), 76 atoms in the conventional cell
Cell: a = 8.908 Å, b = 9.100 Å, c = 13.592 Å, β = 107.64 °
Lu ×4 at 0.0245 0.9995 0.7147; neighbours 6 O at 2.15–2.29 Å
Lu ×4 at 0.4394 0.9932 0.7227; neighbours 7 O at 2.11–3.04 Å
P ×4 at 0.1757 0.7742 0.9409; neighbours 4 O at 1.48–1.59 Å
P ×4 at 0.2815 0.2605 0.8407; neighbours 4 O at 1.49–1.60 Å
P ×4 at 0.2241 0.6973 0.6610; neighbours 4 O at 1.49–1.60 Å
P ×4 at 0.5150 0.7625 0.9461; neighbours 4 O at 1.48–1.60 Å
O ×4 at 0.0772 0.6388 0.9189; neighbours 1 P at 1.49 Å, 1 Lu at 2.17 Å
O ×4 at 0.1400 0.8899 0.8606; neighbours 1 P at 1.48 Å, 1 Lu at 2.18 Å
O ×4 at 0.1279 0.3176 0.8490; neighbours 1 P at 1.50 Å, 1 Lu at 2.15 Å
O ×4 at 0.1266 0.6134 0.7136; neighbours 1 P at 1.49 Å, 1 Lu at 2.15 Å
O ×4 at 0.1610 0.6513 0.5423; neighbours 2 P at 1.58–1.60 Å
O ×4 at 0.3551 0.7233 0.9710; neighbours 2 P at 1.59 Å
O ×4 at 0.2525 0.1338 0.7623; neighbours 1 P at 1.54 Å, 2 Lu at 2.29 Å
O ×4 at 0.2065 0.8658 0.6642; neighbours 1 P at 1.54 Å, 2 Lu at 2.29 Å
O ×4 at 0.3745 0.1808 0.9469; neighbours 2 P at 1.58–1.60 Å
O ×4 at 0.3847 0.3780 0.8201; neighbours 1 P at 1.49 Å, 1 Lu at 2.11 Å
O ×4 at 0.4869 0.8880 0.8731; neighbours 1 P at 1.48 Å, 1 Lu at 2.18 Å
O ×4 at 0.3971 0.6625 0.6984; neighbours 1 P at 1.50 Å, 2 Lu at 2.17–3.04 Å
O ×4 at 0.4193 0.1249 0.5832; neighbours 1 P at 1.49 Å, 1 Lu at 2.20 Å
Volume 262.5 Å³ per formula unit, formation energy −2.999 eV/atom

LiVIr2
Space group Fm-3m (No. 225), 16 atoms in the conventional cell
Cell: a = 5.873 Å
Li ×4 at 0.5000 0.5000 0.5000; neighbours 8 Ir at 2.54 Å, 6 V at 2.94 Å
V ×4 at 0.0000 0.0000 0.0000; neighbours 8 Ir at 2.54 Å, 6 Li at 2.94 Å
Ir ×8 at 0.7500 0.2500 0.7500; neighbours 4 V at 2.54 Å, 4 Li at 2.54 Å, 6 Ir at 2.94 Å
Volume 50.6 Å³ per formula unit, formation energy −0.432 eV/atom

HfZrOs2
Space group Imm2 (No. 44), 8 atoms in the conventional cell
Cell: a = 3.262 Å, b = 4.480 Å, c = 9.413 Å
Hf ×2 at 0.5000 0.5000 0.2569; neighbours 8 Os at 2.77–3.30 Å, 4 Zr at 2.96–3.16 Å, 2 Hf at 3.26 Å
Zr ×2 at 0.5000 0.0000 0.4940; neighbours 8 Os at 2.77–3.29 Å, 4 Hf at 2.96–3.16 Å, 2 Zr at 3.26 Å
Os ×2 at 0.0000 0.5000 0.4994; neighbours 4 Zr at 2.77 Å, 4 Hf at 2.80–3.30 Å, 6 Os at 2.87–3.26 Å
Os ×2 at 0.0000 0.0000 0.2497; neighbours 4 Hf at 2.77 Å, 4 Zr at 2.82–3.29 Å, 6 Os at 2.87–3.26 Å
Volume 68.8 Å³ per formula unit, formation energy −0.313 eV/atom

SrPtGe
Space group P2_13 (No. 198), 12 atoms in the conventional cell
Cell: a = 6.579 Å
Sr ×4 at 0.6324 0.6324 0.6324; neighbours 7 Pt at 3.25–3.90 Å, 7 Ge at 3.36–3.76 Å, 6 Sr at 4.03 Å
Ge ×4 at 0.6653 0.8347 0.1653; neighbours 3 Pt at 2.39 Å, 7 Sr at 3.36–3.76 Å
Pt ×4 at 0.0819 0.4181 0.5819; neighbours 3 Ge at 2.39 Å, 7 Sr at 3.25–3.90 Å
Volume 71.2 Å³ per formula unit, formation energy −0.855 eV/atom